Relaxed crystal structures (computed, ±0.05 eV/atom)

### Be13Re
Space group P1 (No. 1), 56 atoms in the conventional cell
Cell: a = 8.130 Å, b = 8.455 Å, c = 8.983 Å, α = 63.54 °, β = 63.22 °, γ = 68.68 °
Be ×1 at 0.4401 0.5267 0.5733
Be ×1 at 0.1744 0.1858 0.2925
Be ×1 at 0.6392 0.5560 0.6842
Be ×1 at 0.1624 0.6954 0.5442
Be ×1 at 0.7075 0.3528 0.5639
Be ×1 at 0.1463 0.5327 0.8033
Be ×1 at 0.1573 0.0768 0.1254
Be ×1 at 0.1880 0.3378 0.0295
Be ×1 at 0.3872 0.5442 0.3355
Be ×1 at 0.5149 0.2820 0.4918
Be ×1 at 0.6656 0.1639 0.0652
Be ×1 at 0.4679 0.7943 0.3027
Be ×1 at 0.5107 0.8195 0.5304
Be ×1 at 0.9608 0.1721 0.5338
Be ×1 at 0.9754 0.4516 0.2772
Be ×1 at 0.6741 0.4870 0.3027
Be ×1 at 0.3797 0.3500 0.1471
Be ×1 at 0.2240 0.2691 0.4545
Be ×1 at 0.5119 0.3095 0.8445
Be ×1 at 0.1129 0.5433 0.3880
Be ×1 at 0.6286 0.6596 0.0423
Be ×1 at 0.7238 0.6255 0.4115
Be ×1 at 0.4536 0.0924 0.3263
Be ×1 at 0.3749 0.5515 0.8831
Be ×1 at 0.9062 0.2392 0.2620
Be ×1 at 0.2092 0.9804 0.5298
Be ×1 at 0.1816 0.9302 0.9772
Be ×1 at 0.8717 0.5717 0.7831
Be ×1 at 0.9092 0.0066 0.2135
Be ×1 at 0.6539 0.3188 0.1985
Be ×1 at 0.2483 0.8184 0.7663
Be ×1 at 0.6999 0.8930 0.2715
Be ×1 at 0.9349 0.3945 0.6282
Be ×1 at 0.9752 0.7360 0.2169
Be ×1 at 0.0835 0.1015 0.7331
Be ×1 at 0.7953 0.7197 0.1198
Be ×1 at 0.2078 0.3715 0.6387
Be ×1 at 0.4129 0.1029 0.0979
Be ×1 at 0.3442 0.1358 0.8476
Be ×1 at 0.6367 0.9643 0.9344
Be ×1 at 0.1673 0.7940 0.2781
Be ×1 at 0.9003 0.4945 0.0383
Be ×1 at 0.0066 0.9751 0.4367
Be ×1 at 0.9083 0.9539 0.9873
Be ×1 at 0.6597 0.0369 0.4372
Be ×1 at 0.6211 0.4598 0.9485
Be ×1 at 0.7991 0.1713 0.7917
Be ×1 at 0.3783 0.0561 0.6171
Be ×1 at 0.3168 0.6475 0.0870
Be ×1 at 0.3958 0.8729 0.0653
Be ×1 at 0.0872 0.6549 0.9979
Be ×1 at 0.7066 0.0584 0.6409
Re ×1 at 0.8566 0.7610 0.5003
Re ×1 at 0.9711 0.2508 0.9401
Re ×1 at 0.5417 0.8093 0.7953
Re ×1 at 0.9319 0.8394 0.7671
Volume 120.8 Å³ per formula unit, formation energy 0.050 eV/atom

---

### Na2Ca4Ti4SiS11O48
Space group P1 (No. 1), 210 atoms in the conventional cell
Cell: a = 8.542 Å, b = 14.828 Å, c = 22.698 Å, α = 89.79 °, β = 89.88 °, γ = 89.29 °
Na: neighbours 6 to 7 O at 2.26–3.03 Å
Ca: neighbours 6 to 8 O at 2.20–2.76 Å
Ti: neighbours 6 O at 1.70–2.14 Å
Si: neighbours 4 O at 1.55–1.72 Å
S: neighbours 4 O at 1.43–1.55 Å
O: neighbours 0 to 1 S at 1.43–1.55 Å, 0 to 2 Ca at 2.20–2.76 Å, 0 to 1 Na at 2.26–3.03 Å, 0 to 1 Ti at 1.70–2.14 Å, 0 to 1 Si at 1.55–1.72 Å
Volume 958.3 Å³ per formula unit, formation energy -2.235 eV/atom

---

### NbGe2
Space group P6_222 (No. 180), 9 atoms in the conventional cell
Cell: a = 4.945 Å, c = 6.771 Å
Nb ×3 at 0.0000 0.5000 0.1667
Ge ×6 at 0.8363 0.6725 0.5000
Volume 47.8 Å³ per formula unit, formation energy -0.417 eV/atom
Same arrangement of atoms: WSi2, TaSi2, NbSi2, MoSi2

---

### La3Ni3Bi4
Space group I-43d (No. 220), 40 atoms in the conventional cell
Cell: a = 9.871 Å
La ×12 at 0.5000 0.7500 0.3750
Ni ×12 at 0.5000 0.7500 0.8750
Bi ×16 at 0.1731 0.1731 0.1731
Volume 240.5 Å³ per formula unit, formation energy -0.770 eV/atom
Same arrangement of atoms: Th3Co3Sb4, U3Pt3Sb4, La3Pt3Bi4, Ho3Au3Sb4

---

### MgNbV3O8
Space group Cm (No. 8), 26 atoms in the conventional cell
Cell: a = 12.475 Å, b = 3.899 Å, c = 6.810 Å, β = 108.02 °
Mg ×2 at 0.6792 0.5000 0.9923
Nb ×2 at 0.7058 0.0000 0.3228
V ×2 at 0.8992 0.5000 0.3127
V ×2 at 0.5982 0.0000 0.6713
V ×2 at 0.8143 0.5000 0.7307
O ×2 at 0.6385 0.5000 0.6987
O ×2 at 0.7267 0.5000 0.3108
O ×2 at 0.8422 0.5000 0.0097
O ×2 at 0.9440 0.5000 0.6263
O ×2 at 0.5626 0.0000 0.3589
O ×2 at 0.6457 0.0000 0.0172
O ×2 at 0.7668 0.0000 0.6380
O ×2 at 0.8667 0.0000 0.3206
Volume 157.5 Å³ per formula unit, formation energy -2.540 eV/atom

---

### LiNd2OsO6
Space group P2_1/c (No. 14), 20 atoms in the conventional cell
Cell: a = 5.390 Å, b = 5.742 Å, c = 9.320 Å, β = 124.77 °
Li ×2 at 0.0000 0.0000 0.5000
Nd ×4 at 0.7669 0.0696 0.7509
Os ×2 at 0.5000 0.5000 0.5000
O ×4 at 0.2672 0.2901 0.9475
O ×4 at 0.6486 0.0315 0.2459
O ×4 at 0.8460 0.3147 0.5478
Volume 118.5 Å³ per formula unit, formation energy -2.695 eV/atom